Relaxed crystal structure (computed, ±0.03 eV/atom)

### KSrCeBiO6
Space group Pnn2 (No. 34), 40 atoms in the conventional cell
Cell: a = 8.483 Å, b = 8.494 Å, c = 8.367 Å
K ×2 at 0.5000 0.5000 0.5000; neighbours 12 O at 2.81–3.26 Å
K ×2 at 0.0000 0.0000 0.4999; neighbours 12 O at 2.84–3.26 Å
Sr ×2 at 0.5000 0.0000 0.0016; neighbours 12 O at 2.54–3.19 Å
Sr ×2 at 0.0000 0.5000 1.0000; neighbours 8 O at 2.70 Å
Ce ×4 at 0.7499 0.2499 0.7500; neighbours 6 O at 2.21 Å
Bi ×4 at 0.2499 0.7500 0.2500; neighbours 6 O at 2.08 Å
O ×4 at 0.7107 0.2124 0.0079; neighbours 1 Bi at 2.08 Å, 1 Ce at 2.21 Å, 1 Sr at 2.54 Å, 2 K at 3.03–3.05 Å
O ×4 at 0.7107 0.7876 0.9921; neighbours 1 Bi at 2.08 Å, 1 Ce at 2.21 Å, 1 Sr at 2.54 Å, 2 K at 3.03–3.05 Å
O ×4 at 0.7602 0.5072 0.7871; neighbours 1 Bi at 2.09 Å, 1 Ce at 2.21 Å, 2 Sr at 2.70–3.14 Å, 2 K at 2.84–3.26 Å
O ×4 at 0.7601 0.4928 0.2125; neighbours 1 Bi at 2.09 Å, 1 Ce at 2.21 Å, 2 Sr at 2.70–3.16 Å, 2 K at 2.84–3.26 Å
O ×4 at 0.0071 0.2574 0.7885; neighbours 1 Bi at 2.09 Å, 1 Ce at 2.21 Å, 2 Sr at 2.72–3.16 Å, 2 K at 2.81–3.26 Å
O ×4 at 0.9929 0.2571 0.2111; neighbours 1 Bi at 2.09 Å, 1 Ce at 2.21 Å, 2 Sr at 2.72–3.19 Å, 2 K at 2.81–3.26 Å
Volume 150.7 Å³ per formula unit, formation energy -2.439 eV/atom